Crystal structure (computed, machine-learned potential, ±0.03 eV per atom)

TeBr4
Space group C2/c (No. 15), 80 atoms in the conventional cell
Cell: a = 17.481 Å, b = 10.807 Å, c = 15.669 Å, β = 116.87 °
Te ×8 at 0.5008 0.7311 0.3908
Te ×8 at 0.8586 0.5200 0.1799
Br ×8 at 0.6207 0.7413 0.5559
Br ×8 at 0.4996 0.5004 0.3758
Br ×8 at 0.8702 0.7523 0.1889
Br ×8 at 0.9997 0.5105 0.1191
Br ×8 at 0.1161 0.2434 0.0602
Br ×8 at 0.7515 0.5163 0.0067
Br ×8 at 0.1365 0.2419 0.3190
Br ×8 at 0.7527 0.5071 0.2461
Volume 165.0 Å³ per formula unit, formation energy -1.77 eV per formula unit